# Relaxed crystal structures (calculated, from a machine-learned potential, ±0.03 eV/atom)

TlTa2O6
Space group Cm (No. 8), 36 atoms in the conventional cell
Cell: a = 12.814 Å, b = 7.364 Å, c = 7.383 Å, β = 125.15 °
Ta ×2 at 0.4907 0.0000 0.9894; neighbours 6 O at 1.89–2.04 Å
Ta ×4 at 0.7476 0.7494 0.0015; neighbours 6 O at 1.87–2.10 Å
Ta ×2 at 0.4998 0.0000 0.4936; neighbours 6 O at 1.90–2.01 Å
Tl ×2 at 0.6013 0.5000 0.5442; neighbours 5 O at 2.26–3.12 Å, 1 Tl at 2.83 Å
Tl ×2 at 0.5956 0.5000 0.1555; neighbours 3 O at 2.23–2.41 Å, 1 Tl at 2.83 Å
O ×2 at 0.5543 0.0000 0.3019; neighbours 2 Ta at 1.90–1.95 Å
O ×4 at 0.3579 0.1782 0.9220; neighbours 2 Ta at 1.89–1.97 Å, 1 Tl at 3.12 Å
O ×4 at 0.3597 0.1772 0.2962; neighbours 2 Ta at 1.87–2.01 Å
O ×2 at 0.2872 0.5000 0.0404; neighbours 2 Ta at 1.89 Å
O ×4 at 0.6092 0.2126 0.6603; neighbours 2 Ta at 1.99–2.10 Å, 1 Tl at 2.26 Å
O ×2 at 0.6606 0.5000 0.9067; neighbours 2 Ta at 2.05 Å, 2 Tl at 2.32–2.41 Å
O ×4 at 0.6060 0.2184 0.0553; neighbours 2 Ta at 2.04–2.08 Å, 1 Tl at 2.23 Å
O ×2 at 0.4488 0.0000 0.6980; neighbours 2 Ta at 1.89–1.96 Å
Volume 142.4 Å³ per formula unit, formation energy -2.446 eV/atom

TlTaO3
Space group Fd-3m (No. 227), 80 atoms in the conventional cell, origin choice 2
Cell: a = 10.609 Å
Ta ×16 at 0.0000 0.5000 0.0000; neighbours 6 O at 1.98 Å
Tl ×16 at 0.2500 0.7500 0.5000; neighbours 6 O at 2.74 Å
O ×48 at 0.3112 0.6250 0.1250; neighbours 2 Ta at 1.98 Å, 2 Tl at 2.74 Å
Volume 74.6 Å³ per formula unit, formation energy -2.422 eV/atom
Same arrangement of atoms: NaTaO3, AgSbO3, AgRuO3

TlTaO3
Space group P1 (No. 1), 5 atoms in the conventional cell
Cell: a = 4.014 Å, b = 4.051 Å, c = 4.080 Å, α = 89.82 °, β = 89.91 °, γ = 89.94 °
Ta ×1 at 0.5103 0.5188 0.5230; neighbours 6 O at 1.89–2.20 Å
Tl ×1 at 0.0052 0.0097 0.0126; neighbours 12 O at 2.75–3.01 Å
O ×1 at 0.4956 0.4929 0.9858; neighbours 2 Ta at 1.89–2.20 Å, 4 Tl at 2.78–2.93 Å
O ×1 at 0.9942 0.4898 0.4882; neighbours 2 Ta at 1.95–2.08 Å, 4 Tl at 2.75–3.01 Å
O ×1 at 0.4948 0.9888 0.4903; neighbours 2 Ta at 1.91–2.15 Å, 4 Tl at 2.77–2.96 Å
Volume 66.4 Å³ per formula unit, formation energy -2.345 eV/atom